# Relaxed crystal structure (computed, ±0.03 eV per atom)

### Rb2HgInCl6
Space group Fm-3m (No. 225), 40 atoms in the conventional cell
Cell: a = 10.544 Å
Rb ×8 at 0.2500 0.2500 0.2500; neighbours 12 Cl at 3.73 Å
In ×4 at 0.5000 0.0000 0.0000; neighbours 6 Cl at 2.52 Å
Hg ×4 at 0.0000 0.0000 0.0000; neighbours 6 Cl at 2.75 Å
Cl ×24 at 0.7388 0.0000 0.0000; neighbours 1 In at 2.52 Å, 1 Hg at 2.75 Å, 4 Rb at 3.73 Å
Volume 293.1 Å³ per formula unit, formation energy −15.15 eV per formula unit